# Crystal structures (calculated, ±5 kJ/mol per atom)

### Re2C3N6
Space group C2/c (No. 15), 44 atoms in the conventional cell
Cell: a = 9.193 Å, b = 4.852 Å, c = 10.617 Å, β = 108.69 °
Re ×8 at 0.5697 0.2575 0.0018; neighbours 6 N at 2.04–2.17 Å, 2 Re at 2.67–2.80 Å
C ×8 at 0.6681 0.5794 0.2653; neighbours 2 N at 1.23 Å
C ×4 at 0.0000 0.5810 0.2500; neighbours 2 N at 1.22 Å
N ×8 at 0.6194 0.5669 0.1436; neighbours 1 C at 1.23 Å, 2 Re at 2.07–2.10 Å
N ×8 at 0.9732 0.5773 0.1294; neighbours 1 C at 1.22 Å, 2 Re at 2.04–2.09 Å
N ×8 at 0.7856 0.1043 0.1123; neighbours 1 C at 1.24 Å, 2 Re at 2.09–2.17 Å
Volume 112.1 Å³ per formula unit, formation energy 473 kJ/mol

### Re3C3Te4N3
Space group P2_1/c (No. 14), 52 atoms in the conventional cell
Cell: a = 8.631 Å, b = 8.801 Å, c = 17.553 Å, β = 113.26 °
Re ×4 at 0.2792 0.9415 0.4477; neighbours 1 C at 2.09 Å, 5 Re at 2.63–3.66 Å, 4 Te at 2.65–3.08 Å
Re ×4 at 0.4352 0.1633 0.5523; neighbours 1 C at 2.09 Å, 4 Re at 2.63–2.74 Å, 4 Te at 2.69–2.72 Å
Re ×4 at 0.5267 0.8713 0.5946; neighbours 1 C at 2.07 Å, 4 Re at 2.65–2.74 Å, 4 Te at 2.68–2.70 Å
Te ×4 at 0.3584 0.6517 0.4878; neighbours 3 Re at 2.66–2.70 Å
Te ×4 at 0.1824 0.2318 0.4072; neighbours 3 Re at 2.68 Å
Te ×4 at 0.3570 0.9079 0.2919; neighbours 1 N at 2.17 Å, 3 Re at 2.68–3.08 Å
Te ×4 at 0.2236 0.9707 0.5852; neighbours 3 Re at 2.65–2.72 Å
C ×4 at 0.0688 0.8669 0.3457; neighbours 1 N at 1.17 Å, 1 Re at 2.09 Å
C ×4 at 0.3395 0.3383 0.6013; neighbours 1 N at 1.17 Å, 1 Re at 2.09 Å
C ×4 at 0.5404 0.7204 0.6871; neighbours 1 N at 1.17 Å, 1 Re at 2.07 Å
N ×4 at 0.9575 0.8233 0.2862; neighbours 1 C at 1.17 Å
N ×4 at 0.2768 0.4343 0.6253; neighbours 1 C at 1.17 Å
N ×4 at 0.5384 0.6333 0.7373; neighbours 1 C at 1.17 Å, 1 Te at 2.17 Å
Volume 306.2 Å³ per formula unit, formation energy 369 kJ/mol

### Rh2C3N6
Space group C2/m (No. 12), 22 atoms in the conventional cell
Cell: a = 15.824 Å, b = 3.121 Å, c = 5.071 Å, β = 104.57 °
Rh ×4 at 0.1656 0.0000 0.3321; neighbours 6 N at 1.98–2.12 Å
C ×4 at 0.3292 0.0000 0.1678; neighbours 2 N at 1.20–1.27 Å
C ×2 at 0.0000 0.0000 0.5000; neighbours 2 N at 1.22 Å
N ×4 at 0.1521 0.5000 0.0470; neighbours 1 C at 1.20 Å, 2 Rh at 2.10 Å
N ×4 at 0.1973 0.5000 0.6165; neighbours 1 C at 1.27 Å, 3 Rh at 2.10–2.12 Å
N ×4 at 0.0400 0.0000 0.3222; neighbours 1 C at 1.22 Å, 1 Rh at 1.98 Å
Volume 121.2 Å³ per formula unit, formation energy 592 kJ/mol

### RuCN2
Space group R3m (No. 160), 12 atoms in the conventional cell
Cell: a = 3.085 Å, c = 14.756 Å
Ru ×3 at 0.3333 0.6667 0.6566; neighbours 6 N at 2.05–2.29 Å
C ×3 at 0.0000 0.0000 0.5013; neighbours 2 N at 1.19–1.29 Å
N ×3 at 0.0000 0.0000 0.5884; neighbours 1 C at 1.29 Å, 3 Ru at 2.05 Å
N ×3 at 0.0000 0.0000 0.4204; neighbours 1 C at 1.19 Å, 3 Ru at 2.29 Å
Volume 40.5 Å³ per formula unit, formation energy 232 kJ/mol

### Ru2C3N6
Space group C2/m (No. 12), 22 atoms in the conventional cell
Cell: a = 17.143 Å, b = 3.145 Å, c = 5.106 Å, β = 97.12 °
Ru ×4 at 0.1728 0.0000 0.3778; neighbours 6 N at 1.89–2.17 Å
C ×4 at 0.3210 0.0000 0.1366; neighbours 2 N at 1.19–1.27 Å
C ×2 at 0.0000 0.0000 0.5000; neighbours 2 N at 1.22 Å
N ×4 at 0.1618 0.5000 0.0823; neighbours 1 C at 1.19 Å, 2 Ru at 2.17 Å
N ×4 at 0.2031 0.5000 0.6371; neighbours 1 C at 1.27 Å, 3 Ru at 2.08–2.14 Å
N ×4 at 0.0653 0.0000 0.4311; neighbours 1 C at 1.22 Å, 1 Ru at 1.89 Å
Volume 136.6 Å³ per formula unit, formation energy 602 kJ/mol

### Ru4CN4
Space group Pnma (No. 62), 36 atoms in the conventional cell
Cell: a = 9.269 Å, b = 2.748 Å, c = 14.277 Å
Ru ×4 at 0.1977 0.2500 0.6461; neighbours 5 N at 2.02–2.12 Å, 3 Ru at 2.72 Å
Ru ×4 at 0.9295 0.2500 0.5690; neighbours 4 N at 2.05–2.10 Å, 5 Ru at 2.63–2.74 Å
Ru ×4 at 0.4547 0.2500 0.3692; neighbours 1 C at 1.97 Å, 4 N at 2.04–2.15 Å
Ru ×4 at 0.1734 0.2500 0.2888; neighbours 3 N at 2.00–2.02 Å, 4 Ru at 2.63–2.73 Å
C ×4 at 0.3491 0.2500 0.4893; neighbours 2 N at 1.35–1.39 Å, 1 Ru at 1.97 Å
N ×4 at 0.6697 0.2500 0.7137; neighbours 5 Ru at 2.00–2.15 Å
N ×4 at 0.9737 0.2500 0.3453; neighbours 5 Ru at 2.02–2.10 Å
N ×4 at 0.2050 0.2500 0.5006; neighbours 1 C at 1.35 Å, 3 Ru at 2.08–2.10 Å
N ×4 at 0.4031 0.2500 0.5801; neighbours 1 C at 1.39 Å, 3 Ru at 2.04–2.12 Å
Volume 90.9 Å³ per formula unit, formation energy 527 kJ/mol